MgEr2Cr2O8 polymorphs (computed, machine-learned potential, ±8 kJ/mol)

a) C2, 163.2 Å³ per formula unit, relative energy 0.0 kJ/mol
   Er: 8 O at 2.22–2.76 Å
   Mg: 6 O at 1.95–2.30 Å
   Cr: 4 O at 1.73–1.83 Å
   O: 1 Cr at 1.73–1.83 Å, 2 Er at 2.22–2.76 Å, 0 to 1 Mg at 1.95–2.30 Å

b) C2, 165.6 Å³ per formula unit, relative energy 13.1 kJ/mol
   Er: 8 O at 2.21–2.48 Å
   Mg: 6 O at 1.95–2.55 Å
   Cr: 4 O at 1.74–1.84 Å
   O: 1 Cr at 1.74–1.84 Å, 0 to 1 Mg at 1.95–2.55 Å, 2 Er at 2.21–2.48 Å

c) C2, 174.3 Å³ per formula unit, relative energy 10.5 kJ/mol
   Er: 6 O at 2.16–2.39 Å
   Mg: 4 O at 1.94–1.98 Å
   Cr: 6 O at 1.84–2.17 Å
   O: 1 to 2 Cr at 1.84–2.17 Å, 0 to 1 Mg at 1.94–1.98 Å, 1 to 2 Er at 2.16–2.39 Å

* * *

Cs3ErCl6 polymorphs (±7 meV/atom)

1) Fm-3m, 386.0 Å³ per formula unit, energy above the lowest 80 meV/atom; a = 11.558 Å
   Cs: 6 to 12 Cl at 3.19–4.10 Å
   Er: 6 Cl at 2.59 Å
   Cl: 1 Er at 2.59 Å, 5 Cs at 3.19–4.10 Å

2) C2/c, 340.1 Å³ per formula unit, energy above the lowest 0 meV/atom; a = 26.565 Å, b = 8.076 Å, c = 12.873 Å, β = 99.8 °
   Cs: 8 to 11 Cl at 3.33–4.31 Å
   Er: 6 Cl at 2.59–2.63 Å
   Cl: 1 Er at 2.59–2.63 Å, 4 to 5 Cs at 3.33–4.31 Å

* * *

CsErMo2O8 polymorphs

a) C2/c, 160.8 Å³ per formula unit, relative energy 25 meV/atom; a = 10.629 Å, b = 10.406 Å, c = 7.647 Å, β = 130.5 °
   Cs (0.000, 0.193, 0.250): 14 O at 2.86–3.94 Å
   Er (0.000, 0.769, 0.250): 8 O at 2.26–2.66 Å
   Mo (0.807, 0.502, 0.267): 6 O at 1.74–2.37 Å
   O (0.815, 0.429, 0.071): 2 Mo at 1.74–2.37 Å, 2 Cs at 2.86 Å
   O (0.272, 0.658, 0.372): 1 Mo at 1.82 Å, 2 Er at 2.39–2.66 Å, 2 Cs at 3.13–3.94 Å
   O (0.024, 0.608, 0.468): 2 Mo at 1.98–2.08 Å, 1 Er at 2.26 Å, 1 Cs at 3.11 Å
   O (0.633, 0.423, 0.203): 1 Mo at 1.78 Å, 1 Er at 2.31 Å, 2 Cs at 3.02–3.27 Å
b) P-3m1, 247.5 Å³ per formula unit, relative energy 36 meV/atom; a = 5.960 Å, c = 8.045 Å
   Cs (0.000, 0.000, 0.000): 12 O at 3.19–3.46 Å
   Er (0.000, 0.000, 0.500): 6 O at 2.22 Å
   Mo (0.333, 0.667, 0.260): 4 O at 1.72–1.78 Å
   O (0.170, 0.830, 0.331): 1 Mo at 1.78 Å, 1 Er at 2.22 Å, 1 Cs at 3.19 Å
   O (0.333, 0.667, 0.047): 1 Mo at 1.72 Å, 3 Cs at 3.46 Å
c) P2/c, 186.6 Å³ per formula unit, relative energy 0 meV/atom; a = 9.422 Å, b = 5.013 Å, c = 7.908 Å, β = 92.0 °
   Cs (0.500, 0.538, 0.250): 10 O at 3.07–3.64 Å
   Er (0.000, 0.499, 0.250): 8 O at 2.27–2.42 Å
   Mo (0.806, 0.024, 0.992): 5 O at 1.71–2.66 Å
   O (0.640, 0.114, 0.483): 1 Mo at 1.71 Å, 3 Cs at 3.07–3.64 Å
   O (0.812, 0.240, 0.814): 1 Mo at 1.78 Å, 1 Er at 2.27 Å, 1 Cs at 3.17 Å
   O (0.938, 0.249, 0.497): 2 Mo at 1.85–2.66 Å, 2 Er at 2.41 Å
   O (0.811, 0.242, 0.169): 1 Mo at 1.78 Å, 1 Er at 2.27 Å, 1 Cs at 3.37 Å
d) Pccm, 186.5 Å³ per formula unit, relative energy 0 meV/atom; a = 5.017 Å, b = 9.399 Å, c = 7.911 Å
   Cs (0.500, 0.500, 0.250): 12 O at 3.06–3.89 Å
   Er (0.500, 0.000, 0.250): 8 O at 2.27–2.42 Å
   Mo (0.025, 0.194, 0.500): 5 O at 1.71–2.65 Å
   O (0.751, 0.062, 0.500): 2 Mo at 1.85–2.65 Å, 2 Er at 2.42 Å
   O (0.759, 0.189, 0.178): 1 Mo at 1.78 Å, 1 Er at 2.27 Å, 1 Cs at 3.25 Å
   O (0.885, 0.360, 0.500): 1 Mo at 1.71 Å, 4 Cs at 3.06–3.89 Å

* * *

Relaxed crystal structures (±1.2 kcal/mol per atom)

CuErS2
Space group Pnma (No. 62), 16 atoms in the conventional cell
Cell: a = 13.295 Å, b = 3.938 Å, c = 6.190 Å
Er ×4 at 0.1353 0.7500 0.9951; neighbours 6 S at 2.63–2.76 Å
Cu ×4 at 0.9515 0.7500 0.6170; neighbours 4 S at 2.30–2.45 Å
S ×4 at 0.7066 0.2500 0.2685; neighbours 1 Cu at 2.30 Å, 3 Er at 2.63–2.66 Å
S ×4 at 0.9617 0.7500 0.2391; neighbours 3 Cu at 2.34–2.45 Å, 3 Er at 2.76 Å
Volume 81.0 Å³ per formula unit, formation energy -152 kcal/mol

CuEr3SiS7
Space group P6_3 (No. 173), 24 atoms in the conventional cell
Cell: a = 9.760 Å, c = 5.621 Å
Er ×6 at 0.3584 0.2291 0.2428; neighbours 8 S at 2.74–3.07 Å
Cu ×2 at 0.0000 0.0000 0.6938; neighbours 3 S at 2.24 Å
Si ×2 at 0.3333 0.6667 0.3308; neighbours 4 S at 2.09–2.13 Å
S ×6 at 0.5220 0.1051 0.9820; neighbours 1 Si at 2.13 Å, 3 Er at 2.74–2.94 Å
S ×6 at 0.1654 0.9042 0.2164; neighbours 1 Cu at 2.24 Å, 4 Er at 2.74–3.07 Å
S ×2 at 0.3333 0.6667 0.9583; neighbours 1 Si at 2.09 Å, 3 Er at 2.91 Å
Volume 231.9 Å³ per formula unit, formation energy -498 kcal/mol
Same arrangement of atoms: CuNd3SiSe7, CuPr3SnSe7, CuTb3GeSe7, AgNd3SiSe7

CuEr3SnS7
Space group P6_3 (No. 173), 24 atoms in the conventional cell
Cell: a = 9.585 Å, c = 6.165 Å
Er ×6 at 0.6392 0.8456 0.2709; neighbours 8 S at 2.69–3.66 Å
Cu ×2 at 0.0000 0.0000 0.1439; neighbours 3 S at 2.23 Å
Sn ×2 at 0.3333 0.6667 0.8354; neighbours 4 S at 2.37–2.38 Å
S ×6 at 0.7340 0.8808 0.6911; neighbours 1 Cu at 2.23 Å, 4 Er at 2.69–3.66 Å
S ×6 at 0.4784 0.5589 0.0170; neighbours 1 Sn at 2.38 Å, 3 Er at 2.81–3.11 Å
S ×2 at 0.3333 0.6667 0.4517; neighbours 1 Sn at 2.37 Å, 3 Er at 2.78 Å
Volume 245.3 Å³ per formula unit, formation energy -469 kcal/mol
Same arrangement of atoms: CuHo3SnS7, CuDy3SnS7

Tl2Cu5Er3S8
Space group Cm (No. 8), 36 atoms in the conventional cell
Cell: a = 13.733 Å, b = 3.901 Å, c = 14.264 Å, β = 111.04 °
Er ×2 at 0.4616 0.5000 0.5917; neighbours 6 S at 2.62–2.75 Å
Er ×2 at 0.6675 0.0000 0.8283; neighbours 6 S at 2.62–2.76 Å
Er ×2 at 0.3032 0.5000 0.2124; neighbours 6 S at 2.67–2.77 Å
Tl ×2 at 0.4999 0.5000 0.9987; neighbours 7 S at 3.01–3.55 Å
Tl ×2 at 0.6290 0.0000 0.4134; neighbours 8 S at 3.13–3.60 Å
Cu ×2 at 0.2826 0.0000 0.0170; neighbours 4 S at 2.34–2.50 Å
Cu ×2 at 0.3429 0.0000 0.4080; neighbours 4 S at 2.35–2.45 Å
Cu ×2 at 0.5205 0.5000 0.2058; neighbours 3 S at 2.25–2.31 Å
Cu ×2 at 0.7130 0.5000 0.6659; neighbours 4 S at 2.34–2.49 Å
Cu ×2 at 0.4149 0.0000 0.7543; neighbours 4 S at 2.35–2.45 Å
S ×2 at 0.4246 0.0000 0.1697; neighbours 3 Cu at 2.31–2.34 Å, 2 Er at 2.77 Å, 3 Tl at 3.55–3.60 Å
S ×2 at 0.1846 0.5000 0.0173; neighbours 2 Cu at 2.37 Å, 2 Er at 2.62–2.67 Å, 2 Tl at 3.13 Å
S ×2 at 0.8067 0.5000 0.8515; neighbours 3 Cu at 2.37–2.50 Å, 2 Er at 2.67 Å, 2 Tl at 3.35 Å
S ×2 at 0.1957 0.0000 0.2584; neighbours 2 Cu at 2.25–2.35 Å, 2 Er at 2.67 Å, 2 Tl at 3.31 Å
S ×2 at 0.4392 0.5000 0.4017; neighbours 2 Cu at 2.38 Å, 2 Er at 2.62–2.68 Å, 2 Tl at 3.21 Å
S ×2 at 0.3229 0.0000 0.5716; neighbours 3 Cu at 2.35–2.45 Å, 2 Er at 2.67 Å, 2 Tl at 3.42 Å
S ×2 at 0.6120 0.0000 0.6265; neighbours 2 Cu at 2.34 Å, 3 Er at 2.70–2.75 Å, 1 Tl at 3.13 Å
S ×2 at 0.5169 0.5000 0.7943; neighbours 2 Cu at 2.35 Å, 3 Er at 2.71–2.76 Å, 1 Tl at 3.01 Å
Volume 356.7 Å³ per formula unit, formation energy -515 kcal/mol

TlCu3Er2S5
Space group Cmcm (No. 63), 44 atoms in the conventional cell
Cell: a = 3.910 Å, b = 13.724 Å, c = 16.180 Å
Er ×8 at 0.5000 0.1904 0.5943; neighbours 6 S at 2.62–2.76 Å
Tl ×4 at 0.0000 0.4286 0.7500; neighbours 8 S at 3.20–3.44 Å
Cu ×4 at 0.0000 0.1460 0.7500; neighbours 4 S at 2.36–2.47 Å
Cu ×8 at 0.5000 0.4158 0.9618; neighbours 4 S at 2.35–2.51 Å
S ×4 at 0.5000 0.2421 0.7500; neighbours 2 Cu at 2.36 Å, 2 Er at 2.62 Å, 2 Tl at 3.22 Å
S ×8 at 0.5000 0.4394 0.3846; neighbours 3 Cu at 2.35–2.51 Å, 2 Er at 2.67 Å, 2 Tl at 3.44 Å
S ×8 at 0.5000 0.1704 0.4292; neighbours 2 Cu at 2.35 Å, 3 Er at 2.69–2.76 Å, 1 Tl at 3.20 Å
Volume 217.0 Å³ per formula unit, formation energy -334 kcal/mol

ErCuSb2
Space group P4/nmm (No. 129), 8 atoms in the conventional cell, origin choice 2
Cell: a = 4.224 Å, c = 9.751 Å
Er ×2 at 0.7500 0.7500 0.7533; neighbours 9 Sb at 3.11–4.07 Å, 4 Cu at 3.25 Å, 4 Er at 4.22 Å
Cu ×2 at 0.2500 0.7500 0.5000; neighbours 4 Sb at 2.65 Å, 4 Cu at 2.99 Å, 4 Er at 3.25 Å
Sb ×2 at 0.2500 0.7500 0.0000; neighbours 4 Sb at 2.99 Å, 4 Er at 3.20 Å
Sb ×2 at 0.7500 0.7500 0.3362; neighbours 4 Cu at 2.65 Å, 5 Er at 3.11–4.07 Å
Volume 87.0 Å³ per formula unit, formation energy -70 kcal/mol
Same arrangement of atoms: UCuSb2, UNiAs2, UPdSb2, CePdSb2

CuErSe2
Space group P3m1 (No. 156), 4 atoms in the conventional cell
Cell: a = 4.057 Å, c = 6.358 Å
Er ×1 at 0.6667 0.3333 0.4880; neighbours 6 Se at 2.77–2.89 Å
Cu ×1 at 0.3333 0.6667 0.8750; neighbours 4 Se at 2.42–2.47 Å
Se ×1 at 0.0000 0.0000 0.7538; neighbours 3 Cu at 2.47 Å, 3 Er at 2.89 Å
Se ×1 at 0.3333 0.6667 0.2552; neighbours 1 Cu at 2.42 Å, 3 Er at 2.77 Å
Volume 90.6 Å³ per formula unit, formation energy -135 kcal/mol
Same arrangement of atoms: CuTmSe2

Er2Cu3Si
Space group Pmm2 (No. 25), 6 atoms in the conventional cell
Cell: a = 3.450 Å, b = 4.141 Å, c = 7.407 Å
Er ×1 at 0.0000 0.0000 0.9975; neighbours 10 Cu at 2.94–3.05 Å, 2 Si at 3.01 Å, 8 Er at 3.45–4.28 Å
Er ×1 at 0.0000 0.5000 0.5025; neighbours 8 Cu at 2.93–3.03 Å, 4 Si at 2.98 Å, 8 Er at 3.45–4.28 Å
Cu ×1 at 0.5000 0.5000 0.8380; neighbours 3 Cu at 2.46–2.48 Å, 6 Er at 2.94–3.03 Å
Cu ×1 at 0.5000 0.5000 0.1734; neighbours 2 Si at 2.38 Å, 1 Cu at 2.48 Å, 6 Er at 2.99 Å
Cu ×1 at 0.5000 0.0000 0.6580; neighbours 1 Si at 2.43 Å, 2 Cu at 2.46 Å, 6 Er at 2.93–3.05 Å
Si ×1 at 0.5000 0.0000 0.3306; neighbours 3 Cu at 2.38–2.43 Å, 6 Er at 2.98–3.01 Å
Volume 105.8 Å³ per formula unit, formation energy -60 kcal/mol

* * *

Cu3ErS3 polymorphs (±1.1 kcal/mol)

a) P-31m, 120.3 Å³ per formula unit, relative energy 0.4 kcal/mol; a = 6.657 Å, c = 6.269 Å
   Er (0.333, 0.667, 0.500): 6 S at 2.70 Å
   Cu (0.000, 0.339, 0.871): 4 S at 2.33–2.41 Å
   S (0.332, 0.332, 0.744): 4 Cu at 2.33–2.41 Å, 2 Er at 2.70 Å

b) R-3, 120.7 Å³ per formula unit, relative energy 0.0 kcal/mol; a = 6.669 Å, c = 18.802 Å
   Er (0.000, 0.000, 0.166): 6 S at 2.70 Å
   Cu (0.997, 0.667, 0.043): 4 S at 2.33–2.41 Å
   S (0.999, 0.668, 0.248): 4 Cu at 2.33–2.41 Å, 2 Er at 2.70 Å

* * *

Relaxed crystal structures (±5 kJ/mol per atom)

DyErCu2
Space group Fm-3m (No. 225), 16 atoms in the conventional cell
Cell: a = 6.851 Å
Dy ×4 at 0.5000 0.0000 0.0000; neighbours 8 Cu at 2.97 Å, 6 Er at 3.43 Å
Er ×4 at 0.0000 0.5000 0.5000; neighbours 8 Cu at 2.97 Å, 6 Dy at 3.43 Å
Cu ×8 at 0.7500 0.7500 0.7500; neighbours 4 Dy at 2.97 Å, 4 Er at 2.97 Å
Volume 80.4 Å³ per formula unit, formation energy -94 kJ/mol

Rb2MoSeO6
Space group Pnma (No. 62), 40 atoms in the conventional cell
Cell: a = 7.737 Å, b = 6.121 Å, c = 14.283 Å
Rb ×4 at 0.3697 0.7500 0.9684; neighbours 9 O at 2.87–3.21 Å
Rb ×4 at 0.6567 0.2500 0.2991; neighbours 11 O at 2.88–3.38 Å
Mo ×4 at 0.3991 0.7500 0.2303; neighbours 6 O at 1.73–2.20 Å
Se ×4 at 0.5843 0.2500 0.5619; neighbours 3 O at 1.65–1.72 Å
O ×8 at 0.5465 0.0232 0.8364; neighbours 1 Mo at 1.73 Å, 4 Rb at 2.87–3.18 Å
O ×8 at 0.6131 0.0457 0.6433; neighbours 1 Se at 1.72 Å, 1 Mo at 2.20 Å, 3 Rb at 2.88–3.38 Å
O ×4 at 0.7599 0.2500 0.4968; neighbours 1 Se at 1.65 Å, 4 Rb at 2.89–3.21 Å
O ×4 at 0.1691 0.7500 0.2215; neighbours 2 Mo at 1.78–2.20 Å, 2 Rb at 3.08 Å
Volume 169.1 Å³ per formula unit, formation energy -1795 kJ/mol